## Mixtures of solids and their lowest-energy products at 0 K (computed, machine-learned potential)

AuBr3 + SbBr3: no products of lower energy found
CeBr3 + SbBr3: no products of lower energy found
4 BiBr3 + 4 CsBr ⟶ Cs3Bi2Br9 + CsBi2Br7   -34 ± 4 kcal/mol
OsBr4 + CuBr2: no products of lower energy found
GeI2 + SbI3: no products of lower energy found
CdO + La2O3: no products of lower energy found